## LiMg14Y polymorphs (computed, ±7 meV/atom)

A) P-6m2, 373.1 Å³ per formula unit, energy above the lowest 0 meV/atom
   Li: 12 Mg at 3.12–3.24 Å
   Y: 12 Mg at 3.21–3.24 Å
   Mg: 10 to 12 Mg at 3.13–3.36 Å, 0 to 2 Y at 3.21–3.24 Å, 0 to 2 Li at 3.12–3.24 Å
B) Amm2, 372.8 Å³ per formula unit, energy above the lowest 13 meV/atom
   Li: 8 Mg at 3.07–3.18 Å, 2 Y at 3.21 Å
   Y: 10 Mg at 3.18–3.25 Å, 2 Li at 3.21 Å
   Mg: 8 to 12 Mg at 3.10–3.32 Å, 0 to 1 Li at 3.07–3.18 Å, 0 to 2 Y at 3.18–3.25 Å